Crystal structure (calculated, ±0.7 kcal/mol per atom)

### GdBrO
Space group P4/nmm (No. 129), 6 atoms in the conventional cell, origin choice 2
Cell: a = 3.874 Å, c = 8.039 Å
Gd ×2 at 0.7500 0.7500 0.8553; neighbours 4 O at 2.26 Å, 5 Br at 3.16–3.90 Å
Br ×2 at 0.2500 0.2500 0.6593; neighbours 5 Gd at 3.16–3.90 Å
O ×2 at 0.2500 0.7500 0.0000; neighbours 4 Gd at 2.26 Å
Volume 60.3 Å³ per formula unit, formation energy -223 kcal/mol

* * *

Crystal structures (±5 kJ/mol per atom)

Tm2TeO2
Space group P6_3/mmc (No. 194), 10 atoms in the conventional cell
Cell: a = 3.837 Å, c = 14.127 Å
Tm ×4 at 0.6667 0.3333 0.4020; neighbours 4 O at 2.23–2.28 Å, 3 Te at 3.09 Å
Te ×2 at 0.0000 0.0000 0.7500; neighbours 6 Tm at 3.09 Å
O ×4 at 0.6667 0.3333 0.5602; neighbours 4 Tm at 2.23–2.28 Å
Volume 90.1 Å³ per formula unit, formation energy -1536 kJ/mol
Same arrangement of atoms: Ho2TeO2, Zr2N2S, Er2TeO2, Zr2N2Se

SrCa7Mn6Al2O21
Space group P1 (No. 1), 148 atoms in the conventional cell
Cell: a = 10.678 Å, b = 10.699 Å, c = 15.075 Å, α = 90.04 °, β = 90.12 °, γ = 90.26 °
Sr: neighbours 8 to 9 O at 2.40–3.31 Å
Ca: neighbours 8 to 11 O at 2.25–3.15 Å
Mn: neighbours 4 to 6 O at 1.79–2.67 Å
Al: neighbours 4 to 6 O at 1.70–2.17 Å
O: neighbours 0 to 2 Mn at 1.79–2.67 Å, 1 to 4 Ca at 2.25–3.15 Å, 0 to 2 Al at 1.70–2.17 Å, 0 to 2 Sr at 2.40–3.31 Å
Volume 430.5 Å³ per formula unit, formation energy -9829 kJ/mol

LaAgZn2
Space group Fm-3m (No. 225), 16 atoms in the conventional cell
Cell: a = 6.898 Å
La ×4 at 0.0000 0.5000 0.5000; neighbours 8 Zn at 2.99 Å, 6 Ag at 3.45 Å, 12 La at 4.88 Å
Zn ×8 at 0.2500 0.7500 0.7500; neighbours 4 Ag at 2.99 Å, 4 La at 2.99 Å
Ag ×4 at 0.0000 0.5000 0.0000; neighbours 8 Zn at 2.99 Å, 6 La at 3.45 Å
Volume 82.0 Å³ per formula unit, formation energy -100 kJ/mol
Same arrangement of atoms: PrAu2Pb